## Crystal structures (calculated, ±3 kJ/mol per atom)

### Li2VSiO5
Space group P4/nmm (No. 129), 18 atoms in the conventional cell, origin choice 2
Cell: a = 6.335 Å, c = 4.418 Å
Li ×4 at 0.5000 0.5000 0.5000; neighbours 6 O at 2.03–2.44 Å
V ×2 at 0.7500 0.7500 0.0862; neighbours 5 O at 1.63–1.95 Å
Si ×2 at 0.2500 0.7500 0.0000; neighbours 4 O at 1.63 Å
O ×2 at 0.7500 0.7500 0.7167; neighbours 1 V at 1.63 Å, 4 Li at 2.44 Å
O ×8 at 0.7500 0.4562 0.2195; neighbours 1 Si at 1.63 Å, 1 V at 1.95 Å, 2 Li at 2.03 Å
Volume 88.7 Å³ per formula unit, formation energy −2408 kJ/mol

### LiVSiO4
Space group I-4 (No. 82), 14 atoms in the conventional cell
Cell: a = 4.759 Å, c = 7.551 Å
Li ×2 at 0.5000 0.0000 0.7500; neighbours 4 O at 2.03 Å
V ×2 at 0.5000 0.0000 0.2500; neighbours 4 O at 1.90 Å
Si ×2 at 0.0000 0.0000 0.5000; neighbours 4 O at 1.63 Å
O ×8 at 0.7912 0.8141 0.3761; neighbours 1 Si at 1.63 Å, 1 V at 1.90 Å, 1 Li at 2.03 Å
Volume 85.5 Å³ per formula unit, formation energy −1811 kJ/mol

### LiVSiO4
Space group P6_3 (No. 173), 14 atoms in the conventional cell
Cell: a = 5.114 Å, c = 9.444 Å
Li ×2 at 0.0000 0.0000 0.2332; neighbours 3 O at 1.86 Å
V ×2 at 0.3333 0.6667 0.1218; neighbours 4 O at 1.82–1.91 Å
Si ×2 at 0.3333 0.6667 0.7591; neighbours 4 O at 1.61–1.63 Å
O ×2 at 0.3333 0.6667 0.9294; neighbours 1 Si at 1.61 Å, 1 V at 1.82 Å
O ×6 at 0.0279 0.3721 0.7021; neighbours 1 Si at 1.63 Å, 1 Li at 1.86 Å, 1 V at 1.91 Å
Volume 106.9 Å³ per formula unit, formation energy −1806 kJ/mol

### LiVSiO4
Space group P4_122 (No. 91), 28 atoms in the conventional cell
Cell: a = 5.590 Å, c = 8.060 Å
Li ×4 at 0.7759 0.0000 0.2500; neighbours 6 O at 1.96–2.14 Å
V ×4 at 0.5000 0.2369 0.0000; neighbours 6 O at 1.94–2.05 Å
Si ×4 at 0.7473 0.2527 0.6250; neighbours 4 O at 1.63–1.67 Å
O ×8 at 0.4944 0.2581 0.2540; neighbours 1 Si at 1.67 Å, 2 V at 2.02–2.05 Å, 1 Li at 2.14 Å
O ×8 at 0.7420 0.9878 0.9896; neighbours 1 Si at 1.63 Å, 1 V at 1.94 Å, 2 Li at 1.96–2.11 Å
Volume 63.0 Å³ per formula unit, formation energy −1890 kJ/mol